# N5S6O4 polymorphs (computed, machine-learned potential, ±10 kJ/mol)

a) P1, 270.6 Å³ per formula unit, relative energy 12.6 kJ/mol
   S: 0 to 2 S at 2.03–2.05 Å, 0 to 2 N at 1.51–1.84 Å, 0 to 2 O at 1.45–1.48 Å
   N: 0 to 2 S at 1.51–1.84 Å, 0 to 1 N at 1.10 Å
   O: 1 S at 1.45–1.48 Å
b) P2_1/c, 230.3 Å³ per formula unit, relative energy 0.0 kJ/mol
   S: 0 to 2 O at 1.42–1.45 Å, 1 to 2 N at 1.54–1.69 Å, 0 to 1 S at 2.14 Å
   N: 2 S at 1.54–1.69 Å
   O: 1 S at 1.42–1.45 Å


# Relaxed crystal structure (±0.7 kcal/mol per atom)

### N3S2O8
Space group P1 (No. 1), 52 atoms in the conventional cell
Cell: a = 6.118 Å, b = 10.967 Å, c = 15.247 Å, α = 96.91 °, β = 91.23 °, γ = 90.31 °
S ×1; neighbours 4 O at 1.46 Å
S ×1; neighbours 4 O at 1.46 Å
S ×1; neighbours 4 O at 1.46 Å
S ×1; neighbours 4 O at 1.47 Å
S ×1; neighbours 4 O at 1.47 Å
S ×1; neighbours 4 O at 1.47 Å
S ×1; neighbours 4 O at 1.47 Å
S ×1; neighbours 4 O at 1.46 Å
N ×1
N ×1
N ×1
N ×1
N ×1
N ×1
N ×1
N ×1
N ×1
N ×1
N ×1
N ×1
O ×1; neighbours 1 S at 1.46 Å
O ×1; neighbours 1 S at 1.47 Å
O ×1; neighbours 1 S at 1.46 Å
O ×1; neighbours 1 S at 1.47 Å
O ×1; neighbours 1 S at 1.47 Å
O ×1; neighbours 1 S at 1.47 Å
O ×1; neighbours 1 S at 1.47 Å
O ×1; neighbours 1 S at 1.47 Å
O ×1; neighbours 1 S at 1.47 Å
O ×1; neighbours 1 S at 1.46 Å
O ×1; neighbours 1 S at 1.47 Å
O ×1; neighbours 1 S at 1.47 Å
O ×1; neighbours 1 S at 1.47 Å
O ×1; neighbours 1 S at 1.47 Å
O ×1; neighbours 1 S at 1.47 Å
O ×1; neighbours 1 S at 1.47 Å
O ×1; neighbours 1 S at 1.47 Å
O ×1; neighbours 1 S at 1.47 Å
O ×1; neighbours 1 S at 1.47 Å
O ×1; neighbours 1 S at 1.47 Å
O ×1; neighbours 1 S at 1.47 Å
O ×1; neighbours 1 S at 1.47 Å
O ×1; neighbours 1 S at 1.47 Å
O ×1; neighbours 1 S at 1.47 Å
O ×1; neighbours 1 S at 1.47 Å
O ×1; neighbours 1 S at 1.47 Å
O ×1; neighbours 1 S at 1.46 Å
O ×1; neighbours 1 S at 1.47 Å
O ×1; neighbours 1 S at 1.47 Å
O ×1; neighbours 1 S at 1.47 Å
O ×1; neighbours 1 S at 1.47 Å
O ×1; neighbours 1 S at 1.47 Å
Volume 253.8 Å³ per formula unit, formation energy 213 kcal/mol


# Solid-state reactions, energies at 0 K

Si3N4 + LaN ⟶ LaSi3N5   -27 ± 7 kcal/mol
SiO2 + Eu2O3 ⟶ Eu2SiO5   -19 ± 3 kcal/mol


# Isostructural ASiN2, A = Cr, Fe, Ni and Cu, Pbca (No. 61) (±5 kJ/mol per atom)

compound  a (Å)  b (Å)   c (Å)   formation energy from the elements (kJ/mol)
CrSiN2    5.000  9.975   13.519  -284
FeSiN2    5.073  10.109  13.134  -247
NiSiN2    4.973  10.063  12.938  -206
CuSiN2    4.997  10.000  12.941  -149


# Mixtures of solids and their lowest-energy products at 0 K

Si3N4 + In: no products of lower energy found
In2S3 + 6 Li = 2 In + 3 Li2S   -10.19 ± 0.4 eV
PbO + Y2O3: no products of lower energy found
3 CuS + 2 Pr = 3 Cu + Pr2S3   -10.45 ± 0.3 eV
4 CoO + 2 V = 3 Co + CoV2O4   -5.98 ± 0.2 eV
HfI4 + ScI3: no products of lower energy found
CoF3 + CsF = CsCoF4   -0.98 ± 0.04 eV
Pr2Te3 + UTe3 = 2 PrTe2 + UTe2   -0.27 ± 0.3 eV
3 AsF5 + 5 Dy = 3 As + 5 DyF3   -48.40 ± 0.5 eV
EuBr2 + ThBr4: no products of lower energy found


# Median bond lengths in relaxed crystals

bond: Si(IV)–N
neighbours: 4
average length, median (Å): 1.74
average length, middle 80% (Å): 1.72–1.79
crystals: 52
example: Si3N4


# Si3N4 polymorphs (±7 meV/atom)

1) P6_3/mmc, 64.1 Å³ per formula unit, relative energy 524 meV/atom; a = 6.149 Å, c = 3.916 Å
   Si: 5 N at 1.73–1.96 Å
   N: 3 to 4 Si at 1.73–1.96 Å

2) P1, 79.3 Å³ per formula unit, relative energy 691 meV/atom; a = 9.927 Å, b = 10.605 Å, c = 11.344 Å, α = 90.5 °, β = 94.6 °, γ = 92.9 °
   Si: 2 to 5 N at 1.60–2.07 Å, 0 to 2 Si at 2.21–2.66 Å
   N: 0 to 4 Si at 1.60–2.07 Å, 0 to 2 N at 1.10–1.55 Å

3) P6_3/m, 72.2 Å³ per formula unit, relative energy 0 meV/atom; a = 7.585 Å, c = 2.900 Å
   Si: 4 N at 1.72 Å
   N: 3 Si at 1.72 Å


# Mixtures of solids and their lowest-energy products at 0 K

Si3N4 + GaN: no products of lower energy found
XeF6 + SnF2 -> SnF4 + XeF4   −491 ± 7 kJ/mol
WTe2 + 4 Ag -> W + 2 Ag2Te   −21 ± 30 kJ/mol
Na2Te + Ru: no products of lower energy found
K2O + Li2O: no products of lower energy found
PdS2 + Cr2S3: no products of lower energy found
CO2 + 2 Be -> C + 2 BeO   −794 ± 10 kJ/mol
GdN + Pm: no products of lower energy found
PtS2 + Bi2S3: no products of lower energy found
WTe2 + U -> W + UTe2   −266 ± 15 kJ/mol


# Solid-state reactions, energies at 0 K

2 Si3N4 + 3 PrN -> Pr3Si6N11   -53 ± 16 kcal/mol
5 GeO2 + 2 Na2O -> Na4Ge5O12   -27 ± 8 kcal/mol
5 Nb2O5 + K2O -> 2 KNb5O13   -98 ± 15 kcal/mol


# MgSiN2 polymorphs

A) I-42d, 42.0 Å³ per formula unit, energy above the lowest 36 meV/atom; a = 4.589 Å, c = 7.970 Å
   Mg (0.500, 0.000, 0.250): 4 N at 2.09 Å
   Si (0.500, 0.500, 0.500): 4 N at 1.75 Å
   N (0.188, 0.250, 0.125): 2 Si at 1.75 Å, 2 Mg at 2.09 Å

B) Pna2_1, 42.1 Å³ per formula unit, energy above the lowest 0 meV/atom; a = 5.260 Å, b = 6.443 Å, c = 4.973 Å
   Mg (0.584, 0.377, 0.988): 4 N at 2.06–2.12 Å
   Si (0.070, 0.625, 0.000): 4 N at 1.73–1.76 Å
   N (0.609, 0.344, 0.411): 2 Si at 1.75 Å, 2 Mg at 2.10–2.12 Å
   N (0.548, 0.905, 0.348): 2 Si at 1.73 Å, 2 Mg at 2.06 Å

C) R-3m, 33.2 Å³ per formula unit, energy above the lowest 271 meV/atom; a = 2.817 Å, c = 14.497 Å
   Mg (0.333, 0.667, 0.667): 6 N at 2.14 Å
   Si (0.667, 0.333, 0.833): 6 N at 1.92 Å
   N (0.000, 0.000, 0.763): 3 Si at 1.92 Å, 3 Mg at 2.14 Å